Crystal structures (computed, from a machine-learned potential, ±0.03 eV/atom)

### MgMo2WTe4S2
Space group P1 (No. 1), 10 atoms in the conventional cell
Cell: a = 3.394 Å, b = 3.394 Å, c = 33.197 Å, α = 88.20 °, β = 87.63 °, γ = 60.00 °
Mg ×1; neighbours 1 S at 2.63 Å, 1 Te at 3.10 Å
Te ×1; neighbours 3 Mo at 2.69 Å
Te ×1; neighbours 3 W at 2.70 Å
Te ×1; neighbours 3 Mo at 2.69 Å, 1 Mg at 3.10 Å
Te ×1; neighbours 3 W at 2.70 Å
Mo ×1; neighbours 6 Te at 2.69 Å, 6 Mo at 3.39 Å
Mo ×1; neighbours 6 S at 2.45 Å
W ×1; neighbours 6 Te at 2.70 Å, 6 W at 3.39 Å
S ×1; neighbours 3 Mo at 2.45 Å
S ×1; neighbours 3 Mo at 2.45 Å, 1 Mg at 2.63 Å
Volume 330.9 Å³ per formula unit, formation energy −0.330 eV/atom

---

### MgMo3WTe4S4
Space group P1 (No. 1), 13 atoms in the conventional cell
Cell: a = 3.313 Å, b = 3.313 Å, c = 29.266 Å, α = 86.78 °, β = 86.77 °, γ = 60.01 °
Mg ×1; neighbours 2 Te at 3.11 Å, 6 Mg at 3.31 Å
Te ×1; neighbours 3 Mo at 2.68 Å, 1 Mg at 3.11 Å
Te ×1; neighbours 3 Mo at 2.68 Å, 1 Mg at 3.11 Å
Te ×1; neighbours 3 Mo at 2.69 Å
Te ×1; neighbours 3 Mo at 2.69 Å
Mo ×1; neighbours 6 Te at 2.68 Å, 6 Mo at 3.31 Å
Mo ×1; neighbours 6 S at 2.44 Å
Mo ×1; neighbours 6 Te at 2.68 Å, 6 Mo at 3.31 Å
W ×1; neighbours 6 S at 2.44 Å
S ×1; neighbours 3 Mo at 2.44 Å
S ×1; neighbours 3 W at 2.44 Å
S ×1; neighbours 3 W at 2.44 Å
S ×1; neighbours 3 Mo at 2.44 Å
Volume 277.6 Å³ per formula unit, formation energy −0.491 eV/atom

---

### MgMo2WTe2S4
Space group Cm (No. 8), 20 atoms in the conventional cell
Cell: a = 5.670 Å, b = 3.274 Å, c = 32.016 Å, β = 94.21 °
Mg ×2; neighbours 2 S at 2.66–2.74 Å
Te ×2; neighbours 3 Mo at 2.67 Å, 6 Te at 3.27 Å
Te ×2; neighbours 3 Mo at 2.68 Å, 6 Te at 3.27 Å
Mo ×2; neighbours 6 Te at 2.67 Å, 6 Mo at 3.27 Å
Mo ×2; neighbours 6 S at 2.42 Å
W ×2; neighbours 6 S at 2.43 Å
S ×2; neighbours 3 Mo at 2.43 Å, 1 Mg at 2.66 Å
S ×2; neighbours 3 W at 2.43 Å, 1 Mg at 2.74 Å
S ×2; neighbours 3 W at 2.43 Å
S ×2; neighbours 3 Mo at 2.42 Å
Volume 296.4 Å³ per formula unit, formation energy −0.560 eV/atom